Polymorphs of Ba2MgCu3TmO7 (computed, ±7 meV/atom)

a) Cm, 204.7 Å³ per formula unit, relative energy 0 meV/atom
   Ba: 8 to 9 O at 2.69–2.94 Å
   Tm: 8 O at 2.35–2.38 Å
   Mg: 3 O at 1.89–2.00 Å
   Cu: 2 to 4 O at 1.80–1.94 Å
   O: 0 to 2 Cu at 1.80–1.94 Å, 0 to 2 Tm at 2.35–2.38 Å, 1 to 4 Ba at 2.69–2.94 Å, 0 to 2 Mg at 1.89–2.00 Å
b) Cm, 200.7 Å³ per formula unit, relative energy 61 meV/atom
   Ba: 7 to 8 O at 2.67–3.35 Å
   Tm: 6 O at 2.12–2.45 Å
   Mg: 4 O at 1.92–2.05 Å
   Cu: 2 to 5 O at 1.78–2.22 Å
   O: 0 to 2 Cu at 1.78–2.22 Å, 0 to 2 Mg at 1.92–2.05 Å, 0 to 2 Tm at 2.12–2.45 Å, 0 to 4 Ba at 2.67–3.35 Å
c) P1, 204.8 Å³ per formula unit, relative energy 41 meV/atom
   Ba: 7 to 9 O at 2.47–3.57 Å
   Tm: 6 O at 2.23–2.49 Å
   Mg: 5 O at 2.01–2.36 Å
   Cu: 2 to 4 O at 1.80–2.05 Å
   O: 0 to 2 Cu at 1.80–2.05 Å, 0 to 2 Mg at 2.01–2.36 Å, 0 to 2 Tm at 2.23–2.49 Å, 1 to 3 Ba at 2.47–3.57 Å
d) Cm, 187.8 Å³ per formula unit, relative energy 62 meV/atom
   Ba: 8 to 10 O at 2.64–3.41 Å
   Tm: 6 O at 2.20–2.39 Å
   Mg: 4 O at 2.00–2.15 Å
   Cu: 4 to 5 O at 1.91–2.21 Å
   O: 1 to 2 Cu at 1.91–2.21 Å, 0 to 2 Tm at 2.20–2.39 Å, 0 to 4 Ba at 2.64–3.41 Å, 0 to 2 Mg at 2.00–2.15 Å


Polymorphs of LiBa2Cu3TmO7 (±9 kJ/mol)

A) P1, 181.4 Å³ per formula unit, energy above the lowest 0.0 kJ/mol
   Ba: 9 to 10 O at 2.65–3.63 Å
   Li: 5 O at 1.87–2.32 Å
   Tm: 8 O at 2.28–2.56 Å
   Cu: 4 to 5 O at 1.88–2.25 Å
   O: 1 to 2 Cu at 1.88–2.25 Å, 0 to 2 Li at 1.87–2.32 Å, 0 to 2 Tm at 2.28–2.56 Å, 1 to 4 Ba at 2.65–3.63 Å
B) P1, 180.0 Å³ per formula unit, energy above the lowest 5.5 kJ/mol
   Ba: 9 to 10 O at 2.68–3.63 Å
   Li: 4 O at 1.98–2.28 Å
   Tm: 8 O at 2.32–2.43 Å
   Cu: 4 to 5 O at 1.90–2.36 Å
   O: 1 to 2 Cu at 1.90–2.36 Å, 0 to 2 Tm at 2.32–2.43 Å, 2 to 4 Ba at 2.68–3.63 Å, 0 to 2 Li at 1.98–2.28 Å
C) Cm, 181.4 Å³ per formula unit, energy above the lowest 0.0 kJ/mol
   Ba: 9 to 10 O at 2.66–3.61 Å
   Li: 5 O at 1.87–2.34 Å
   Tm: 8 O at 2.28–2.55 Å
   Cu: 4 to 5 O at 1.88–2.25 Å
   O: 1 to 2 Cu at 1.88–2.25 Å, 0 to 2 Li at 1.87–2.34 Å, 0 to 2 Tm at 2.28–2.55 Å, 1 to 4 Ba at 2.66–3.61 Å


Polymorphs of TmBiO3 (±0.8 kcal/mol)

1) R-3, 74.6 Å³ per formula unit, energy above the lowest 3.4 kcal/mol; a = 5.967 Å, c = 14.521 Å
   Tm (0.667, 0.333, 0.194): 6 O at 2.21–2.31 Å
   Bi (0.667, 0.333, 0.975): 6 O at 2.22–2.54 Å
   O (0.423, 0.042, 0.587): 2 Tm at 2.21–2.31 Å, 2 Bi at 2.22–2.54 Å
2) R3c, 78.6 Å³ per formula unit, energy above the lowest 0.0 kcal/mol; a = 6.030 Å, c = 14.972 Å
   Tm (0.000, 0.000, 0.776): 6 O at 2.18–2.31 Å
   Bi (0.000, 0.000, 0.985): 6 O at 2.18–2.72 Å
   O (0.063, 0.293, 0.887): 2 Bi at 2.18–2.72 Å, 2 Tm at 2.18–2.31 Å


Crystal structure (±3 kJ/mol per atom)

### TmBiO3
Space group R-3 (No. 148), 30 atoms in the conventional cell
Cell: a = 5.967 Å, c = 14.521 Å
Tm ×6 at 0.6667 0.3333 0.1936
Bi ×6 at 0.6667 0.3333 0.9749
O ×18 at 0.4232 0.0423 0.5868
Volume 74.6 Å³ per formula unit, formation energy -1209 kJ/mol


Lowest-energy products of mixtures of solids, 0 K

TmBr3 + SrBr2: no products of lower energy found

LiCl + KCl: no products of lower energy found

3 TiBr4 + 4 La = 3 Ti + 4 LaBr3
Formation energies (kcal/mol): TiBr4 -144.8; La 0.0; Ti 0.0; LaBr3 -211.5.
ΔE = 3×(0.0) + 4×(-211.5) − 3×(-144.8) − 4×(0.0) ≈ -412 ± 9 kcal/mol

IrCl3 + 3 KCl = K3IrCl6
Formation energies (kcal/mol): IrCl3 -61.4; KCl -104.4; K3IrCl6 -382.0.
ΔE = 1×(-382.0) − 1×(-61.4) − 3×(-104.4) ≈ -7 ± 1.7 kcal/mol


TmBr3 + 3 Rb → Tm + 3 RbBr   -93 ± 3 kcal/mol
3 CdO + 2 Nd → 3 Cd + Nd2O3   -248 ± 4 kcal/mol
MnO + CaO: no products of lower energy found
CdBr2 + Cr: no products of lower energy found
MgS + In2S3 → MgIn2S4   -2 ± 4 kcal/mol
3 NbI5 + 5 Ce → 3 Nb + 5 CeI3   -586 ± 10 kcal/mol
PBr3 + PbBr2: no products of lower energy found
BeTe + CrTe3: no products of lower energy found
3 PtI2 + 2 Ho → 3 Pt + 2 HoI3   -254 ± 5 kcal/mol
SbBr3 + CeBr3: no products of lower energy found


TmBr3 + TbBr3: no products of lower energy found

MnI2 + Co: no products of lower energy found

Pr2O3 + Zn: no products of lower energy found

EuBr3 + NbBr5: no products of lower energy found

LuF3 + Hg: no products of lower energy found

EuF3 + TiF4: no products of lower energy found


TmBr3 + TiBr4: no products of lower energy found
CoF2 + VF5: no products of lower energy found
BiF3 + W: no products of lower energy found
CuF2 + BaF2 ⟶ BaCuF4   -14 ± 4 kJ/mol